# Relaxed crystal structures (calculated, machine-learned potential, ±0.7 kcal/mol per atom)

Na4MgMo2O8
Space group P1 (No. 1), 15 atoms in the conventional cell
Cell: a = 5.821 Å, b = 6.148 Å, c = 6.563 Å, α = 67.73 °, β = 64.16 °, γ = 62.18 °
Na ×1 at 0.0261 0.0029 0.9881
Na ×1 at 0.0891 0.8791 0.4523
Na ×1 at 0.4441 0.1041 0.5307
Na ×1 at 0.7275 0.4989 0.5115
Mg ×1 at 0.5292 0.0043 0.9987
Mo ×1 at 0.2438 0.5097 0.0080
Mo ×1 at 0.7973 0.4933 0.9967
O ×1 at 0.7432 0.7867 0.7587
O ×1 at 0.1982 0.2968 0.8520
O ×1 at 0.6747 0.3084 0.8824
O ×1 at 0.2892 0.7271 0.7299
O ×1 at 0.3593 0.6868 0.1328
O ×1 at 0.7638 0.2735 0.2723
O ×1 at 0.2730 0.2142 0.2435
O ×1 at 0.8415 0.7141 0.1424
Volume 182.3 Å³ per formula unit, formation energy -718 kcal/mol

Na4MgMo2O8
Space group F-43m (No. 216), 60 atoms in the conventional cell
Cell: a = 9.112 Å
Na ×16 at 0.3559 0.8559 0.3559
Mg ×4 at 0.0000 0.5000 0.5000
Mo ×4 at 0.2500 0.7500 0.7500
Mo ×4 at 0.0000 0.5000 0.0000
O ×16 at 0.1118 0.6118 0.1118
O ×16 at 0.1253 0.8747 0.8747
Volume 189.1 Å³ per formula unit, formation energy -620 kcal/mol

Na2MgMo2O6
Space group P1 (No. 1), 11 atoms in the conventional cell
Cell: a = 5.265 Å, b = 5.508 Å, c = 5.522 Å, α = 62.27 °, β = 71.59 °, γ = 71.04 °
Na ×1 at 0.4629 0.2149 0.1925
Na ×1 at 0.6679 0.7870 0.8234
Mg ×1 at 0.9836 0.4246 0.3985
Mo ×1 at 0.0137 0.0154 0.9838
Mo ×1 at 0.4041 0.5712 0.5410
O ×1 at 0.2766 0.6648 0.2028
O ×1 at 0.9516 0.2327 0.1988
O ×1 at 0.6997 0.7789 0.2832
O ×1 at 0.1590 0.7607 0.7248
O ×1 at 0.7028 0.3309 0.7523
O ×1 at 0.2827 0.2285 0.6446
Volume 131.4 Å³ per formula unit, formation energy -486 kcal/mol

Na4MgMo4O10
Space group P1 (No. 1), 19 atoms in the conventional cell
Cell: a = 5.345 Å, b = 6.022 Å, c = 7.134 Å, α = 109.68 °, β = 111.21 °, γ = 91.27 °
Na ×1 at 0.8844 0.3304 0.7689
Na ×1 at 0.1125 0.6412 0.2171
Na ×1 at 0.3484 0.0304 0.6392
Na ×1 at 0.6214 0.1486 0.2361
Mg ×1 at 0.4250 0.7364 0.7964
Mo ×1 at 0.0439 0.9774 0.0345
Mo ×1 at 0.5113 0.4737 0.0468
Mo ×1 at 0.7363 0.7958 0.4141
Mo ×1 at 0.1820 0.3029 0.3994
O ×1 at 0.7493 0.7880 0.1041
O ×1 at 0.1985 0.6593 0.9486
O ×1 at 0.8721 0.2848 0.1100
O ×1 at 0.2805 0.1268 0.9414
O ×1 at 0.7248 0.8817 0.7272
O ×1 at 0.3491 0.9967 0.3243
O ×1 at 0.4707 0.4031 0.7213
O ×1 at 0.4709 0.4901 0.3292
O ×1 at 0.9602 0.1210 0.4874
O ×1 at 0.0745 0.6443 0.5118
Volume 198.8 Å³ per formula unit, formation energy -791 kcal/mol